Ba2MgCoMoO6 polymorphs (calculated, ±7 meV/atom)

1) P-1, 157.3 Å³ per formula unit, energy above the lowest 57 meV/atom; a = 5.277 Å, b = 5.626 Å, c = 6.207 Å, α = 63.2 °, β = 74.5 °, γ = 89.1 °
   Ba: 10 O at 2.60–3.43 Å
   Mg: 6 O at 1.99–2.28 Å
   Co: 4 O at 1.98–2.16 Å
   Mo: 6 O at 1.90–2.07 Å
   O: 1 Mg at 1.99–2.28 Å, 1 Mo at 1.90–2.07 Å, 0 to 1 Co at 1.98–2.16 Å, 3 to 4 Ba at 2.60–3.43 Å

2) P1, 149.2 Å³ per formula unit, energy above the lowest 0 meV/atom; a = 5.622 Å, b = 5.701 Å, c = 5.827 Å, α = 68.3 °, β = 61.2 °, γ = 88.8 °
   Ba: 10 O at 2.58–3.49 Å
   Mg: 5 O at 1.96–2.11 Å
   Co: 5 O at 1.96–2.22 Å
   Mo: 6 O at 1.98–2.10 Å
   O: 0 to 1 Mg at 1.96–2.11 Å, 1 Mo at 1.98–2.10 Å, 3 to 4 Ba at 2.58–3.49 Å, 0 to 1 Co at 1.96–2.22 Å